Mixtures of solids and their lowest-energy products at 0 K (computed, machine-learned potential)

4 HCl + Th ⟶ 2 H2 + ThCl4   -723 ± 50 kJ/mol
K2Te + Ti: no products of lower energy found
ZrI4 + GeI4: no products of lower energy found
Sb2Te3 + 3 Cd ⟶ 2 Sb + 3 CdTe   -252 ± 30 kJ/mol
IrS2 + BeS: no products of lower energy found
Gd2Se3 + Ho ⟶ 2 GdSe + HoSe   -140 ± 20 kJ/mol
TmN + ErN: no products of lower energy found
AgCl + PbCl2: no products of lower energy found

* * *

MnH8Cl2O4 polymorphs (±10 kJ/mol)

1) P2_1/c, 156.1 Å³ per formula unit, relative energy 0.0 kJ/mol; a = 6.092 Å, b = 9.383 Å, c = 11.723 Å, β = 111.3 °
   Mn: 4 O at 2.17–2.22 Å, 2 Cl at 2.48–2.50 Å
   H: 1 O at 0.97 Å
   Cl: 1 Mn at 2.48–2.50 Å
   O: 2 H at 0.97 Å, 1 Mn at 2.17–2.22 Å

2) P2_1/c, 176.6 Å³ per formula unit, relative energy 468.0 kJ/mol; a = 6.686 Å, b = 10.046 Å, c = 11.703 Å, β = 116.0 °
   Mn: 3 O at 2.16–2.20 Å, 2 Cl at 2.37–2.42 Å
   H: 0 to 1 O at 0.97–0.99 Å
   Cl: 1 Mn at 2.37–2.42 Å
   O: 1 to 2 H at 0.97–0.99 Å, 0 to 1 Mn at 2.16–2.20 Å, 0 to 1 O at 1.44 Å

* * *

Solid-state reactions, energies at 0 K

3 KCl + RhCl3 -> K3RhCl6   -27 ± 7 kJ/mol
4 Ag2S + GeS2 -> Ag8GeS6   -82 ± 30 kJ/mol
5 PbO + TeO3 -> Pb5TeO8   -146 ± 40 kJ/mol
MnS + 2 HgS -> Hg2MnS3   13 ± 13 kJ/mol